## Crystal structures (calculated, ±0.05 eV/atom)

Mn3Co
Space group Cmcm (No. 63), 16 atoms in the conventional cell
Cell: a = 5.801 Å, b = 8.273 Å, c = 4.132 Å
Mn ×4 at 0.5000 0.1268 0.2500; neighbours 10 Mn at 2.51–2.94 Å, 4 Co at 2.90 Å
Mn ×8 at 0.7455 0.3765 0.2500; neighbours 10 Mn at 2.51–2.95 Å, 4 Co at 2.51–2.54 Å
Co ×4 at 0.5000 0.3728 0.7500; neighbours 12 Mn at 2.51–2.90 Å, 2 Co at 2.95 Å
Volume 49.6 Å³ per formula unit, formation energy −0.048 eV/atom

NbCo2Sn
Space group Fm-3m (No. 225), 16 atoms in the conventional cell
Cell: a = 6.136 Å
Nb ×4 at 0.5000 0.0000 0.0000; neighbours 8 Co at 2.66 Å, 6 Sn at 3.07 Å
Co ×8 at 0.2500 0.2500 0.2500; neighbours 4 Sn at 2.66 Å, 4 Nb at 2.66 Å, 6 Co at 3.07 Å
Sn ×4 at 0.5000 0.5000 0.0000; neighbours 8 Co at 2.66 Å, 6 Nb at 3.07 Å
Volume 57.8 Å³ per formula unit, formation energy −0.223 eV/atom

CuEu2TiO6
Space group P-1 (No. 2), 20 atoms in the conventional cell
Cell: a = 5.398 Å, b = 5.746 Å, c = 7.454 Å, α = 90.29 °, β = 90.29 °, γ = 93.65 °
Eu ×2 at 0.5211 0.0699 0.2500; neighbours 9 O at 2.29–3.25 Å
Eu ×2 at 0.9955 0.5690 0.2508; neighbours 9 O at 2.27–3.23 Å
Ti ×1 at 0.5000 0.5000 0.5000; neighbours 6 O at 1.92–1.99 Å
Ti ×1 at 0.0000 0.0000 0.0000; neighbours 6 O at 1.94–1.96 Å
Cu ×1 at 0.5000 0.5000 0.0000; neighbours 6 O at 1.94–2.31 Å
Cu ×1 at 0.0000 0.0000 0.5000; neighbours 6 O at 1.97–2.32 Å
O ×2 at 0.6919 0.8142 0.0504; neighbours 1 Ti at 1.96 Å, 1 Cu at 2.06 Å, 3 Eu at 2.32–2.68 Å
O ×2 at 0.7887 0.3324 0.4511; neighbours 1 Ti at 1.92 Å, 3 Eu at 2.27–2.55 Å, 1 Cu at 2.32 Å
O ×2 at 0.3146 0.1974 0.5506; neighbours 1 Ti at 1.99 Å, 1 Cu at 2.01 Å, 3 Eu at 2.35–2.66 Å
O ×2 at 0.1631 0.7179 0.9424; neighbours 1 Ti at 1.94 Å, 3 Eu at 2.30–2.60 Å, 1 Cu at 2.31 Å
O ×2 at 0.4000 0.4623 0.2489; neighbours 1 Cu at 1.94 Å, 1 Ti at 1.95 Å, 3 Eu at 2.31–3.23 Å
O ×2 at 0.1049 0.9621 0.2498; neighbours 1 Ti at 1.96 Å, 1 Cu at 1.97 Å, 3 Eu at 2.29–3.25 Å
Volume 115.3 Å³ per formula unit, formation energy −2.921 eV/atom

Ti13Ni40Si31
Space group P6/mmm (No. 191), 168 atoms in the conventional cell
Cell: a = 17.095 Å, c = 7.846 Å
Ti ×2 at 0.0000 0.0000 0.3264; neighbours 1 Ti at 2.72 Å, 6 Ni at 2.74 Å, 6 Si at 2.82 Å
Ti ×12 at 0.0000 0.7295 0.3033; neighbours 7 Si at 2.65–3.10 Å, 9 Ni at 2.70–2.99 Å, 1 Ti at 3.09 Å
Ti ×6 at 0.1540 0.5770 0.5000; neighbours 7 Si at 2.63–2.96 Å, 10 Ni at 2.66–2.90 Å
Ti ×6 at 0.4882 0.2441 0.0000; neighbours 11 Ni at 2.64–3.26 Å, 6 Si at 2.68–2.74 Å
Si ×12 at 0.2120 0.6060 0.1831; neighbours 6 Ni at 2.30–2.41 Å, 3 Ti at 2.63–2.74 Å
Si ×12 at 0.3561 0.1781 0.2344; neighbours 7 Ni at 2.31–2.63 Å, 2 Si at 2.61 Å, 3 Ti at 2.68 Å
Si ×12 at 0.4116 0.2842 0.5000; neighbours 6 Ni at 2.25–2.45 Å, 2 Si at 2.61 Å, 3 Ti at 2.63–2.77 Å
Si ×6 at 0.0000 0.5000 0.2599; neighbours 8 Ni at 2.33–2.42 Å, 2 Ti at 2.96 Å
Si ×6 at 0.0000 0.6131 0.0000; neighbours 8 Ni at 2.24–2.37 Å, 2 Ti at 3.10 Å
Si ×6 at 0.0000 0.8377 0.0000; neighbours 6 Ni at 2.34–2.36 Å, 2 Ti at 3.01 Å
Si ×6 at 0.0000 0.8552 0.5000; neighbours 6 Ni at 2.41–2.45 Å, 2 Si at 2.47 Å, 4 Ti at 2.65–2.82 Å
Si ×2 at 0.6667 0.3333 0.5000; neighbours 6 Ni at 2.44 Å, 3 Ti at 2.66 Å
Ni ×2 at 0.6667 0.3333 0.0000; neighbours 6 Si at 2.30 Å, 3 Ti at 2.64 Å
Ni ×12 at 0.3212 0.2361 0.0000; neighbours 4 Si at 2.24–2.36 Å, 6 Ni at 2.52–3.10 Å, 3 Ti at 2.70–2.79 Å
Ni ×12 at 0.1789 0.0894 0.2379; neighbours 5 Si at 2.34–2.62 Å, 5 Ni at 2.58–3.10 Å, 3 Ti at 2.73 Å
Ni ×24 at 0.4474 0.3412 0.2252; neighbours 5 Si at 2.32–2.42 Å, 4 Ni at 2.49–2.70 Å, 3 Ti at 2.71–2.90 Å
Ni ×6 at 0.0875 0.5437 0.0000; neighbours 6 Si at 2.33–2.42 Å, 5 Ni at 2.54–2.59 Å, 2 Ti at 3.26 Å
Ni ×6 at 0.0000 0.5800 0.5000; neighbours 4 Si at 2.25–2.33 Å, 4 Ti at 2.66–2.99 Å, 5 Ni at 2.70–2.74 Å
Ni ×12 at 0.5237 0.2619 0.3458; neighbours 6 Si at 2.35–2.63 Å, 3 Ni at 2.42–2.49 Å, 3 Ti at 2.72–2.76 Å
Ni ×6 at 0.2845 0.1423 0.5000; neighbours 6 Si at 2.31–2.41 Å, 2 Ni at 2.58 Å, 4 Ti at 2.79 Å
Volume 992.8 Å³ per formula unit, formation energy −0.672 eV/atom

Mg6MnNi
Space group Amm2 (No. 38), 16 atoms in the conventional cell
Cell: a = 4.803 Å, b = 6.039 Å, c = 10.535 Å
Mg ×4 at 0.5000 0.7492 0.0821; neighbours 8 Mg at 2.99–3.03 Å, 2 Mn at 3.03–3.05 Å, 2 Ni at 3.03 Å
Mg ×4 at 0.0000 0.2434 0.4123; neighbours 8 Mg at 2.88–3.19 Å, 2 Ni at 2.94 Å, 2 Mn at 2.98 Å
Mg ×2 at 0.0000 0.5000 0.1717; neighbours 2 Mn at 2.93 Å, 10 Mg at 2.97–3.10 Å
Mg ×2 at 0.0000 0.0000 0.1770; neighbours 10 Mg at 2.88–3.19 Å, 2 Ni at 2.90 Å
Mn ×2 at 0.5000 0.5000 0.3312; neighbours 10 Mg at 2.93–3.05 Å, 2 Ni at 3.02 Å
Ni ×2 at 0.5000 0.0000 0.3320; neighbours 10 Mg at 2.90–3.04 Å, 2 Mn at 3.02 Å
Volume 152.8 Å³ per formula unit, formation energy 0.086 eV/atom

Ag2Co6La7SmO20
Space group P1 (No. 1), 144 atoms in the conventional cell
Cell: a = 10.628 Å, b = 11.250 Å, c = 17.781 Å, α = 108.38 °, β = 107.22 °, γ = 90.14 °
La: neighbours 9 O at 2.24–3.34 Å
Sm: neighbours 8 O at 2.22–2.89 Å
Co: neighbours 4 to 6 O at 1.85–2.52 Å
Ag: neighbours 3 to 5 O at 2.08–2.71 Å
O: neighbours 0 to 2 Co at 1.85–2.52 Å, 1 to 4 La at 2.24–3.34 Å, 0 to 2 Sm at 2.22–2.89 Å, 0 to 3 Ag at 2.08–2.71 Å
Volume 479.1 Å³ per formula unit, formation energy −2.491 eV/atom

* * *

## Crystal structures (±0.05 eV per atom)

BaCaGdSbO6
Space group P4_2 (No. 77), 40 atoms in the conventional cell
Cell: a = 8.281 Å, c = 8.285 Å
Ba ×2 at 0.5000 0.5000 0.0153
Ba ×2 at 0.0000 0.0000 0.4787
Ca ×2 at 0.5000 0.0000 0.5520
Ca ×2 at 0.0000 0.5000 0.4983
Gd ×4 at 0.7435 0.7557 0.2520
Sb ×4 at 0.2497 0.2506 0.7496
O ×4 at 0.4853 0.2828 0.7781
O ×4 at 0.5197 0.2151 0.1900
O ×4 at 0.2070 0.2950 0.9815
O ×4 at 0.2015 0.7051 0.0173
O ×4 at 0.0184 0.2104 0.7136
O ×4 at 0.9845 0.2940 0.2958
Volume 142.0 Å³ per formula unit, formation energy -29.69 eV per formula unit
Same arrangement of atoms: KSrLaWO6, KCeEuWO6, KCaTbBiO6, KSrCeWO6

---

MgFe6O6F6
Space group Cm (No. 8), 38 atoms in the conventional cell
Cell: a = 26.775 Å, b = 3.093 Å, c = 5.043 Å, β = 95.54 °
Mg ×2 at 0.1954 0.5000 0.5812
Fe ×2 at 0.3471 0.5000 0.9145
Fe ×2 at 0.1690 0.0000 0.0463
Fe ×2 at 0.0143 0.0000 0.9744
Fe ×2 at 0.3077 0.0000 0.4432
Fe ×2 at 0.0898 0.5000 0.5703
Fe ×2 at 0.9343 0.5000 0.5002
O ×2 at 0.0480 0.5000 0.8586
O ×2 at 0.8727 0.5000 0.6809
O ×2 at 0.2907 0.5000 0.6173
O ×2 at 0.9626 0.0000 0.6761
O ×2 at 0.1427 0.0000 0.6839
O ×2 at 0.3205 0.0000 0.0933
F ×2 at 0.2168 0.5000 0.9524
F ×2 at 0.2207 0.0000 0.3900
F ×2 at 0.0562 0.0000 0.3359
F ×2 at 0.9006 0.0000 0.2402
F ×2 at 0.1416 0.5000 0.2605
F ×2 at 0.9773 0.5000 0.1808
Volume 207.8 Å³ per formula unit, formation energy -40.93 eV per formula unit

---

Li6Sn5P8O28
Space group P1 (No. 1), 94 atoms in the conventional cell
Cell: a = 9.646 Å, b = 10.804 Å, c = 13.602 Å, α = 87.69 °, β = 72.05 °, γ = 79.80 °
Li: neighbours 3 to 5 O at 1.80–2.35 Å
Sn: neighbours 3 to 5 O at 2.07–2.92 Å
P: neighbours 4 O at 1.48–1.65 Å
O: neighbours 1 to 2 P at 1.48–1.65 Å, 0 to 2 Li at 1.80–2.35 Å, 0 to 2 Sn at 2.07–2.92 Å
Volume 663.5 Å³ per formula unit, formation energy -109.09 eV per formula unit

---

Li2MgBr4
Space group Imma (No. 74), 28 atoms in the conventional cell
Cell: a = 7.782 Å, b = 7.801 Å, c = 10.397 Å
Li ×4 at 0.5000 0.5000 0.0000
Li ×4 at 0.2500 0.7500 0.7500
Mg ×4 at 0.5000 0.5000 0.5000
Br ×8 at 0.0000 0.5137 0.7515
Br ×8 at 0.7584 0.7500 0.0068
Volume 157.8 Å³ per formula unit, formation energy -12.09 eV per formula unit

---

ZnTi3SiS5O24
Space group P1 (No. 1), 102 atoms in the conventional cell
Cell: a = 8.314 Å, b = 8.336 Å, c = 22.120 Å, α = 89.65 °, β = 89.60 °, γ = 60.09 °
Ti: neighbours 6 O at 1.73–2.14 Å
Zn: neighbours 6 O at 1.91–2.23 Å
Si: neighbours 4 O at 1.54–1.68 Å
S: neighbours 4 O at 1.43–1.51 Å
O: neighbours 0 to 1 S at 1.43–1.51 Å, 0 to 1 Zn at 1.91–2.23 Å, 0 to 1 Ti at 1.73–2.14 Å, 0 to 1 Si at 1.54–1.68 Å
Volume 442.9 Å³ per formula unit, formation energy -72.34 eV per formula unit

---

Lu2Fe17
Space group P6_3/mmc (No. 194), 38 atoms in the conventional cell
Cell: a = 8.430 Å, c = 8.239 Å
Lu ×2 at 0.0000 0.0000 0.2500
Lu ×2 at 0.3333 0.6667 0.7500
Fe ×4 at 0.3333 0.6667 0.3940
Fe ×6 at 0.5000 0.5000 0.5000
Fe ×12 at 0.3286 0.3675 0.2500
Fe ×12 at 0.1654 0.8346 0.5177
Volume 253.5 Å³ per formula unit, formation energy 0.02 eV per formula unit
Same arrangement of atoms: Lu2Co17, Tb2Fe17, Gd2Fe17, Er2Fe17

---

K3HoSi2O7
Space group P6_3/mcm (No. 193), 78 atoms in the conventional cell
Cell: a = 9.810 Å, c = 14.292 Å
K ×2 at 0.0000 0.0000 0.0000
K ×12 at 0.0000 0.6683 0.5907
K ×4 at 0.6667 0.3333 0.2500
Ho ×2 at 0.0000 0.0000 0.2500
Ho ×4 at 0.6667 0.3333 0.5000
Si ×12 at 0.6583 0.0000 0.3571
O ×6 at 0.0000 0.5919 0.2500
O ×12 at 0.8230 0.0000 0.3527
O ×24 at 0.8441 0.5226 0.4082
Volume 198.5 Å³ per formula unit, formation energy -39.68 eV per formula unit
Same arrangement of atoms: K3TmSi2O7, K3TbSi2O7, K3SmSi2O7, K3GdSi2O7

---

NaLaAg2
Space group Pmmm (No. 47), 4 atoms in the conventional cell
Cell: a = 3.607 Å, b = 3.711 Å, c = 7.248 Å
Na ×1 at 0.0000 0.0000 0.5000
La ×1 at 0.0000 0.0000 0.0000
Ag ×2 at 0.5000 0.5000 0.2772
Volume 97.0 Å³ per formula unit, formation energy -0.15 eV per formula unit